# EuTaO4 polymorphs (computed, ±7 meV/atom)

1) C2/c, 75.3 Å³ per formula unit, energy above the lowest 5 meV/atom
   Eu: 8 O at 2.33–2.49 Å
   Ta: 6 O at 1.86–2.31 Å
   O: 2 Ta at 1.95–2.31 Å, 2 Eu at 2.38–2.49 Å
   O: 1 Ta at 1.86 Å, 2 Eu at 2.33–2.39 Å

2) P2/c, 75.4 Å³ per formula unit, energy above the lowest 0 meV/atom
   Eu: 8 O at 2.32–2.54 Å
   Ta: 6 O at 1.86–2.20 Å
   O: 2 Ta at 1.98–2.20 Å, 2 Eu at 2.36–2.54 Å
   O: 1 Ta at 1.86 Å, 2 Eu at 2.32–2.39 Å

---

# EuTe polymorphs (±1.3 kJ/mol)

1) Pm-3m, 63.1 Å³ per formula unit, energy above the lowest 43.6 kJ/mol; a = 3.981 Å
   Eu (0.500, 0.500, 0.500): 8 Te at 3.45 Å, 6 Eu at 3.98 Å
   Te (0.000, 0.000, 0.000): 8 Eu at 3.45 Å

2) Fm-3m, 70.4 Å³ per formula unit, energy above the lowest 0.0 kJ/mol; a = 6.556 Å
   Eu (0.000, 0.000, 0.500): 6 Te at 3.28 Å, 12 Eu at 4.64 Å
   Te (0.500, 0.000, 0.500): 6 Eu at 3.28 Å

---

# EuTh3 polymorphs (±0.6 kcal/mol)

A) P6_3/mmc, 134.1 Å³ per formula unit, relative energy 1.3 kcal/mol; a = 7.224 Å, c = 5.931 Å
   Eu (0.667, 0.333, 0.250): 12 Th at 3.61–3.65 Å
   Th (0.328, 0.164, 0.750): 14 Th at 3.55–5.15 Å, 4 Eu at 3.61–3.65 Å
B) Pm-3m, 132.0 Å³ per formula unit, relative energy 0.0 kcal/mol; a = 5.091 Å
   Eu (0.000, 0.000, 0.000): 12 Th at 3.60 Å
   Th (0.000, 0.500, 0.500): 14 Th at 3.60–5.09 Å, 4 Eu at 3.60 Å

---

# EuTmO3 polymorphs (±3 kJ/mol)

1) Pm-3m, 74.0 Å³ per formula unit, energy above the lowest 284.4 kJ/mol
   Eu: 12 O at 2.97 Å
   Tm: 6 O at 2.10 Å
   O: 2 Tm at 2.10 Å, 4 Eu at 2.97 Å

2) Pnma, 69.8 Å³ per formula unit, energy above the lowest 0.0 kJ/mol
   Eu: 8 O at 2.27–3.05 Å
   Tm: 6 O at 2.19–2.26 Å
   O: 2 Tm at 2.26 Å, 2 Eu at 2.27–2.39 Å
   O: 2 Tm at 2.19 Å, 3 Eu at 2.28–3.05 Å

---

# EuZnGe polymorphs (±0.5 kcal/mol)

a) P-3m1, 69.9 Å³ per formula unit, energy above the lowest 16.3 kcal/mol
   Eu: 6 Ge at 3.09–3.54 Å, 6 Zn at 3.22–3.29 Å, 8 Eu at 3.97–4.46 Å
   Zn: 3 Zn at 2.58 Å, 6 Eu at 3.22–3.29 Å
   Ge: 3 Ge at 2.67 Å, 6 Eu at 3.09–3.54 Å
b) P6_3/mmc, 69.4 Å³ per formula unit, energy above the lowest 0.0 kcal/mol
   Eu: 6 Zn at 3.29 Å, 6 Ge at 3.29 Å, 8 Eu at 4.28–4.33 Å
   Zn: 3 Ge at 2.50 Å, 6 Eu at 3.29 Å
   Ge: 3 Zn at 2.50 Å, 6 Eu at 3.29 Å
c) Pmmm, 69.9 Å³ per formula unit, energy above the lowest 5.7 kcal/mol
   Eu: 4 Zn at 3.30 Å, 8 Ge at 3.30 Å, 8 Eu at 4.30–4.35 Å
   Eu: 4 Ge at 3.30 Å, 8 Zn at 3.30 Å, 8 Eu at 4.30–4.35 Å
   Zn: 2 Ge at 2.48 Å, 1 Zn at 2.50 Å, 6 Eu at 3.30 Å
   Ge: 2 Zn at 2.48 Å, 1 Ge at 2.49 Å, 6 Eu at 3.30 Å

---

# EuZrO3 polymorphs (±7 meV/atom)

a) Pm-3m, 70.1 Å³ per formula unit, relative energy 59 meV/atom
   Eu: 12 O at 2.92 Å
   Zr: 6 O at 2.06 Å
   O: 2 Zr at 2.06 Å, 4 Eu at 2.92 Å

b) Pnma, 68.2 Å³ per formula unit, relative energy 0 meV/atom
   Eu: 10 O at 2.49–3.30 Å
   Zr: 6 O at 2.09 Å
   O: 2 Zr at 2.09 Å, 3 Eu at 2.52–2.90 Å
   O: 2 Zr at 2.09 Å, 4 Eu at 2.49–3.30 Å